Relaxed crystal structure (calculated, ±0.7 kcal/mol per atom)

Na10Zr8Si9S3O48
Space group P1 (No. 1), 234 atoms in the conventional cell
Cell: a = 9.020 Å, b = 15.624 Å, c = 22.722 Å, α = 90.45 °, β = 90.36 °, γ = 90.20 °
Na: neighbours 5 to 8 O at 2.22–3.05 Å
Zr: neighbours 6 O at 1.95–2.36 Å
Si: neighbours 4 O at 1.60–1.64 Å
S: neighbours 4 O at 1.44–1.49 Å
O: neighbours 0 to 1 S at 1.44–1.49 Å, 1 Zr at 1.95–2.36 Å, 0 to 3 Na at 2.22–3.05 Å, 0 to 1 Si at 1.60–1.64 Å
Volume 1067.4 Å³ per formula unit, formation energy -5280 kcal/mol